## Ce2M3Si5 in Ibam (No. 72): M = Co, Rh and Ir (computed, ±1.2 kcal/mol per atom)

| compound | a (Å) | b (Å) | c (Å) | M–Si distance (Å) | formation energy from the elements (kcal/mol) |
| --- | --- | --- | --- | --- | --- |
| Ce2Co3Si5 | 9.627 | 11.266 | 5.632 | 2.29 | -177 |
| Ce2Rh3Si5 | 9.896 | 11.659 | 5.814 | 2.37 | -233 |
| Ce2Ir3Si5 | 9.966 | 11.530 | 5.872 | 2.36 | -231 |